# Crystal structures (computed, machine-learned potential, ±3 kJ/mol per atom)

Tl2Sr4CO9
Space group Imm2 (No. 44), 32 atoms in the conventional cell
Cell: a = 5.012 Å, b = 18.571 Å, c = 4.989 Å
Sr ×4; neighbours 7 O at 2.53–2.62 Å
Sr ×4; neighbours 8 O at 2.50–2.84 Å
Tl ×4; neighbours 6 O at 2.07–2.51 Å
C ×2; neighbours 3 O at 1.28 Å
O ×4; neighbours 1 Tl at 2.07 Å, 4 Sr at 2.54–2.58 Å
O ×4; neighbours 4 Tl at 2.49–2.51 Å, 2 Sr at 2.58 Å
O ×4; neighbours 1 Tl at 2.09 Å, 4 Sr at 2.53–2.55 Å
O ×4; neighbours 1 C at 1.29 Å, 4 Sr at 2.62–2.84 Å
O ×2; neighbours 1 C at 1.28 Å, 2 Sr at 2.50 Å
Volume 232.2 Å³ per formula unit, formation energy -3518 kJ/mol

Na3ScHfSiP2O12
Space group Cc (No. 9), 80 atoms in the conventional cell
Cell: a = 15.488 Å, b = 8.989 Å, c = 8.958 Å, β = 124.32 °
Na ×4; neighbours 6 O at 2.29–2.85 Å
Na ×4; neighbours 8 O at 2.36–2.85 Å
Na ×4; neighbours 7 O at 2.32–2.98 Å
Hf ×4; neighbours 6 O at 2.01–2.15 Å
Sc ×4; neighbours 6 O at 1.93–2.21 Å
Si ×4; neighbours 4 O at 1.60–1.64 Å
P ×4; neighbours 4 O at 1.51–1.54 Å
P ×4; neighbours 4 O at 1.52–1.55 Å
O ×4; neighbours 1 Si at 1.60 Å, 1 Sc at 2.04 Å, 2 Na at 2.29–2.37 Å
O ×4; neighbours 1 P at 1.55 Å, 1 Hf at 2.15 Å, 3 Na at 2.49–2.85 Å
O ×4; neighbours 1 P at 1.54 Å, 1 Hf at 2.01 Å, 1 Na at 2.98 Å
O ×4; neighbours 1 P at 1.51 Å, 1 Sc at 2.12 Å, 1 Na at 2.32 Å
O ×4; neighbours 1 P at 1.52 Å, 1 Sc at 2.13 Å, 2 Na at 2.43–2.52 Å
O ×4; neighbours 1 Si at 1.63 Å, 1 Hf at 2.04 Å, 2 Na at 2.38–2.57 Å
O ×4; neighbours 1 P at 1.55 Å, 1 Hf at 2.06 Å, 1 Na at 2.85 Å
O ×4; neighbours 1 Si at 1.61 Å, 1 Sc at 1.93 Å, 1 Na at 2.80 Å
O ×4; neighbours 1 P at 1.52 Å, 1 Sc at 2.11 Å, 1 Na at 2.49 Å
O ×4; neighbours 1 Si at 1.64 Å, 1 Hf at 2.04 Å, 2 Na at 2.36–2.88 Å
O ×4; neighbours 1 P at 1.53 Å, 1 Sc at 2.21 Å, 3 Na at 2.48–2.64 Å
O ×4; neighbours 1 P at 1.54 Å, 1 Hf at 2.13 Å, 2 Na at 2.34–2.59 Å
Volume 257.5 Å³ per formula unit, formation energy -5878 kJ/mol

Na3InTiSi2SO12
Space group Cc (No. 9), 80 atoms in the conventional cell
Cell: a = 15.116 Å, b = 8.997 Å, c = 9.047 Å, β = 125.40 °
Na ×4; neighbours 7 O at 2.25–2.91 Å
Na ×4; neighbours 8 O at 2.37–2.98 Å
Na ×4; neighbours 6 O at 2.28–2.83 Å
Ti ×4; neighbours 6 O at 1.83–2.30 Å
In ×4; neighbours 6 O at 2.03–2.35 Å
Si ×4; neighbours 4 O at 1.59–1.68 Å
Si ×4; neighbours 4 O at 1.59–1.67 Å
S ×4; neighbours 4 O at 1.45–1.48 Å
O ×4; neighbours 1 Si at 1.59 Å, 1 In at 2.03 Å, 1 Na at 2.25 Å
O ×4; neighbours 1 Si at 1.59 Å, 1 In at 2.06 Å, 2 Na at 2.44–2.98 Å
O ×4; neighbours 1 S at 1.45 Å, 1 In at 2.10 Å
O ×4; neighbours 1 S at 1.47 Å, 1 Ti at 2.30 Å, 1 Na at 2.40 Å
O ×4; neighbours 1 Si at 1.67 Å, 1 Ti at 1.84 Å, 2 Na at 2.65–2.91 Å
O ×4; neighbours 1 Si at 1.68 Å, 1 Ti at 1.83 Å, 1 Na at 2.94 Å
O ×4; neighbours 1 S at 1.48 Å, 1 In at 2.35 Å, 3 Na at 2.44–2.83 Å
O ×4; neighbours 1 Si at 1.59 Å, 1 In at 2.10 Å, 2 Na at 2.36–2.41 Å
O ×4; neighbours 1 Si at 1.60 Å, 1 In at 2.08 Å, 2 Na at 2.28–2.32 Å
O ×4; neighbours 1 Si at 1.65 Å, 1 Ti at 1.99 Å, 3 Na at 2.31–2.64 Å
O ×4; neighbours 1 Si at 1.65 Å, 1 Ti at 1.87 Å, 2 Na at 2.38–2.54 Å
O ×4; neighbours 1 S at 1.48 Å, 1 Ti at 2.26 Å, 2 Na at 2.43–2.45 Å
Volume 250.7 Å³ per formula unit, formation energy -4816 kJ/mol

Na6Zn16Ta8Si3S33O144
Space group P1 (No. 1), 210 atoms in the conventional cell
Cell: a = 8.498 Å, b = 14.764 Å, c = 22.176 Å, α = 90.38 °, β = 90.55 °, γ = 90.01 °
Na: neighbours 6 to 7 O at 2.22–3.00 Å
Ta: neighbours 6 O at 1.79–2.09 Å
Zn: neighbours 5 to 6 O at 1.85–2.31 Å
Si: neighbours 4 O at 1.56–1.75 Å
S: neighbours 4 O at 1.42–1.61 Å
O: neighbours 0 to 1 S at 1.42–1.61 Å, 0 to 1 Zn at 1.85–2.31 Å, 0 to 1 Si at 1.56–1.75 Å, 0 to 2 Na at 2.22–3.00 Å, 0 to 1 Ta at 1.79–2.09 Å
Volume 2782.0 Å³ per formula unit, formation energy -38274 kJ/mol

Li3WP2O8
Space group P2_1/c (No. 14), 56 atoms in the conventional cell
Cell: a = 4.976 Å, b = 18.095 Å, c = 7.772 Å, β = 127.28 °
Li ×4; neighbours 4 O at 1.98–2.14 Å
Li ×4; neighbours 5 O at 2.00–2.20 Å
Li ×4; neighbours 5 O at 1.96–2.26 Å
P ×4; neighbours 4 O at 1.51–1.56 Å
P ×4; neighbours 4 O at 1.50–1.56 Å
W ×4; neighbours 6 O at 2.10–2.15 Å
O ×4; neighbours 1 P at 1.54 Å, 1 Li at 2.03 Å, 1 W at 2.11 Å
O ×4; neighbours 1 P at 1.54 Å, 1 Li at 2.04 Å, 1 W at 2.10 Å
O ×4; neighbours 1 P at 1.56 Å, 1 W at 2.12 Å, 2 Li at 2.20 Å
O ×4; neighbours 1 P at 1.51 Å, 3 Li at 1.98–2.26 Å
O ×4; neighbours 1 P at 1.54 Å, 1 Li at 2.02 Å, 1 W at 2.11 Å
O ×4; neighbours 1 P at 1.50 Å, 2 Li at 1.96–2.00 Å
O ×4; neighbours 1 P at 1.56 Å, 2 Li at 2.12–2.14 Å, 1 W at 2.13 Å
O ×4; neighbours 1 P at 1.56 Å, 2 Li at 2.03–2.11 Å, 1 W at 2.15 Å
Volume 139.2 Å³ per formula unit, formation energy -3199 kJ/mol

Li5Cr17Si2O32
Space group Cm (No. 8), 112 atoms in the conventional cell
Cell: a = 11.618 Å, b = 11.432 Å, c = 8.284 Å, β = 90.23 °
Li ×2; neighbours 4 O at 1.94–2.08 Å
Li ×4; neighbours 4 O at 1.90–1.98 Å
Li ×2; neighbours 4 O at 1.94–2.02 Å
Li ×2; neighbours 4 O at 1.92–2.02 Å
Cr ×4; neighbours 6 O at 1.93–2.02 Å
Cr ×2; neighbours 6 O at 1.93–2.05 Å
Cr ×2; neighbours 6 O at 1.94–2.04 Å
Cr ×2; neighbours 6 O at 1.94–2.04 Å
Cr ×2; neighbours 6 O at 1.93–2.04 Å
Cr ×4; neighbours 4 O at 1.87–1.97 Å
Cr ×4; neighbours 6 O at 1.93–2.05 Å
Cr ×4; neighbours 6 O at 1.93–2.04 Å
Cr ×4; neighbours 6 O at 1.94–2.02 Å
Cr ×4; neighbours 6 O at 1.93–2.03 Å
Cr ×2; neighbours 4 O at 1.86–2.01 Å
Si ×4; neighbours 6 O at 1.75–1.88 Å
O ×4; neighbours 1 Si at 1.75 Å, 2 Cr at 1.98–2.02 Å, 1 Li at 1.98 Å
O ×4; neighbours 1 Si at 1.79 Å, 1 Li at 1.98 Å, 2 Cr at 1.98 Å
O ×2; neighbours 3 Cr at 1.95 Å, 1 Li at 1.98 Å
O ×2; neighbours 2 Si at 1.88 Å, 2 Cr at 2.01–2.04 Å
O ×2; neighbours 2 Si at 1.80 Å, 1 Cr at 2.03 Å, 1 Li at 2.08 Å
O ×2; neighbours 4 Cr at 1.89–2.04 Å
O ×4; neighbours 1 Si at 1.83 Å, 3 Cr at 1.97–2.05 Å
O ×4; neighbours 4 Cr at 1.87–2.04 Å
O ×4; neighbours 3 Cr at 1.94–1.96 Å, 1 Li at 1.96 Å
O ×4; neighbours 1 Li at 1.90 Å, 3 Cr at 1.93–1.98 Å
O ×2; neighbours 1 Li at 1.93 Å, 3 Cr at 1.96 Å
O ×2; neighbours 3 Cr at 1.93 Å, 1 Li at 2.02 Å
O ×2; neighbours 3 Cr at 1.95 Å, 1 Li at 2.02 Å
O ×4; neighbours 4 Cr at 1.89–2.05 Å
O ×2; neighbours 3 Cr at 1.93–1.96 Å, 1 Li at 1.94 Å
O ×4; neighbours 4 Cr at 1.90–2.05 Å
O ×4; neighbours 3 Cr at 1.94–1.96 Å, 1 Li at 1.94 Å
O ×4; neighbours 4 Cr at 1.86–2.04 Å
O ×4; neighbours 1 Si at 1.76 Å, 1 Li at 1.92 Å, 2 Cr at 1.97–2.00 Å
O ×4; neighbours 3 Cr at 1.93–1.96 Å, 1 Li at 1.94 Å
Volume 550.1 Å³ per formula unit, formation energy -12868 kJ/mol


# Crystal structures (±0.05 eV/atom)

### CeAl2Si2
Space group P-3m1 (No. 164), 5 atoms in the conventional cell
Cell: a = 4.193 Å, c = 6.877 Å
Ce ×1 at 0.0000 0.0000 0.5000
Al ×2 at 0.3333 0.6667 0.1388
Si ×2 at 0.3333 0.6667 0.7693
Volume 104.7 Å³ per formula unit, formation energy -0.449 eV/atom

### Li2FeBO4
Space group P2_1/c (No. 14), 32 atoms in the conventional cell
Cell: a = 6.317 Å, b = 4.777 Å, c = 9.792 Å, β = 90.39 °
Li ×4 at 0.9995 0.1757 0.4151
Li ×4 at 0.2588 0.6509 0.3416
Fe ×4 at 0.2608 0.1485 0.1658
B ×4 at 0.5004 0.6498 0.0838
O ×4 at 0.0084 0.2664 0.1110
O ×4 at 0.3091 0.7569 0.1428
O ×4 at 0.3084 0.2477 0.3527
O ×4 at 0.4950 0.3258 0.0719
Volume 73.9 Å³ per formula unit, formation energy -2.227 eV/atom

### LiMn2P2O8
Space group P1 (No. 1), 78 atoms in the conventional cell
Cell: a = 8.551 Å, b = 9.012 Å, c = 12.317 Å, α = 105.00 °, β = 99.87 °, γ = 104.55 °
Li: neighbours 3 to 5 O at 1.88–2.29 Å
Mn: neighbours 6 O at 1.88–2.43 Å
P: neighbours 4 O at 1.50–1.57 Å
O: neighbours 1 P at 1.50–1.57 Å, 1 to 2 Mn at 1.88–2.43 Å, 0 to 1 Li at 1.88–2.29 Å
Volume 143.1 Å³ per formula unit, formation energy -2.464 eV/atom

### Sm2Fe2O5
Space group Cc (No. 9), 36 atoms in the conventional cell
Cell: a = 15.642 Å, b = 5.581 Å, c = 5.758 Å, β = 106.98 °
Sm ×4 at 0.8621 0.2502 0.6838
Sm ×4 at 0.1353 0.7511 0.3347
Fe ×4 at 0.2493 0.7501 0.0107
Fe ×4 at 0.0035 0.2298 0.2196
O ×4 at 0.2199 0.0595 0.1821
O ×4 at 0.7789 0.0575 0.3379
O ×4 at 0.8864 0.3673 0.0874
O ×4 at 0.1100 0.6348 0.9347
O ×4 at 0.0035 0.1051 0.8730
Volume 120.2 Å³ per formula unit, formation energy -2.646 eV/atom

### Ag2C4NBr3
Space group P1 (No. 1), 40 atoms in the conventional cell
Cell: a = 7.361 Å, b = 7.676 Å, c = 14.732 Å, α = 87.13 °, β = 86.52 °, γ = 76.39 °
Ag ×1 at 0.0871 0.4539 0.6688
Ag ×1 at 0.4581 0.0466 0.1038
Ag ×1 at 0.2854 0.9887 0.3941
Ag ×1 at 0.4505 0.4853 0.8394
Ag ×1 at 0.3086 0.6277 0.3118
Ag ×1 at 0.7044 0.9067 0.8385
Ag ×1 at 0.9653 0.0049 0.6061
Ag ×1 at 0.4598 0.5201 0.1078
C ×1 at 0.5815 0.7937 0.6284
C ×1 at 0.8499 0.6153 0.2000
C ×1 at 0.7132 0.1999 0.3455
C ×1 at 0.8186 0.1372 0.8345
C ×1 at 0.7016 0.6804 0.5635
C ×1 at 0.8491 0.7428 0.1248
C ×1 at 0.5758 0.2552 0.4205
C ×1 at 0.8624 0.2859 0.9306
C ×1 at 0.7766 0.8364 0.6400
C ×1 at 0.6462 0.6346 0.1766
C ×1 at 0.4922 0.3671 0.3395
C ×1 at 0.9918 0.2081 0.8586
C ×1 at 0.4807 0.1540 0.3584
C ×1 at 0.7324 0.3380 0.8591
C ×1 at 0.8231 0.6275 0.6384
C ×1 at 0.6708 0.8444 0.1563
Br ×1 at 0.2131 0.7243 0.4948
Br ×1 at 0.4908 0.7405 0.9363
Br ×1 at 0.0743 0.2675 0.5278
Br ×1 at 0.3044 0.3256 0.0194
Br ×1 at 0.5568 0.2745 0.5436
Br ×1 at 0.8486 0.2407 0.0529
Br ×1 at 0.7275 0.6911 0.4395
Br ×1 at 0.9840 0.7457 0.0162
Br ×1 at 0.1243 0.6892 0.7804
Br ×1 at 0.1477 0.9273 0.2330
Br ×1 at 0.0149 0.4185 0.2525
Br ×1 at 0.3949 0.2356 0.7420
N ×1 at 0.6860 0.7157 0.7075
N ×1 at 0.6902 0.7397 0.2468
N ×1 at 0.5827 0.2146 0.2779
N ×1 at 0.8749 0.2950 0.7843
Volume 201.8 Å³ per formula unit, formation energy 0.857 eV/atom

### Ti7Br16
Space group Pnnm (No. 58), 46 atoms in the conventional cell
Cell: a = 10.524 Å, b = 15.157 Å, c = 7.174 Å
Ti ×2 at 0.0000 0.5000 0.0000
Ti ×4 at 0.5281 0.2638 0.5000
Ti ×8 at 0.7409 0.3646 0.7047
Br ×4 at 0.7508 0.4836 0.0000
Br ×4 at 0.7584 0.4973 0.5000
Br ×4 at 0.7651 0.2508 0.0000
Br ×4 at 0.7635 0.2280 0.5000
Br ×8 at 0.9989 0.3673 0.7482
Br ×8 at 0.5061 0.3762 0.7528
Volume 572.2 Å³ per formula unit, formation energy -1.373 eV/atom

### Er2RhB6
Space group Pbam (No. 55), 36 atoms in the conventional cell
Cell: a = 9.092 Å, b = 11.438 Å, c = 3.587 Å
Er ×4 at 0.3223 0.4138 0.0000
Er ×4 at 0.4442 0.1266 0.0000
B ×4 at 0.1088 0.4702 0.5000
B ×4 at 0.1329 0.3163 0.5000
B ×4 at 0.0533 0.0660 0.5000
B ×4 at 0.4824 0.2873 0.5000
B ×4 at 0.2486 0.0790 0.5000
B ×4 at 0.2928 0.2353 0.5000
Rh ×4 at 0.1389 0.1789 0.0000
Volume 93.3 Å³ per formula unit, formation energy -0.722 eV/atom

### Li3CrN2
Space group Ia-3 (No. 206), 96 atoms in the conventional cell
Cell: a = 9.498 Å
Li ×48 at 0.3727 0.4007 0.8624
Cr ×16 at 0.1341 0.8659 0.3659
N ×8 at 0.2500 0.7500 0.2500
N ×24 at 0.7500 0.4734 0.0000
Volume 53.6 Å³ per formula unit, formation energy -0.520 eV/atom